Crystal structure (calculated, machine-learned potential, ±0.05 eV per atom)

Lu4NiCd
Space group F-43m (No. 216), 96 atoms in the conventional cell
Cell: a = 13.139 Å
Lu ×16 at 0.9004 0.0996 0.0996; neighbours 3 Ni at 2.72 Å, 3 Cd at 3.30 Å, 9 Lu at 3.36–3.70 Å
Lu ×24 at 0.7500 0.2500 0.9383; neighbours 2 Ni at 2.72 Å, 2 Cd at 3.39 Å, 10 Lu at 3.48–3.51 Å
Lu ×24 at 0.5000 0.5000 0.3133; neighbours 2 Cd at 3.15 Å, 2 Ni at 3.36 Å, 10 Lu at 3.36–3.48 Å
Cd ×16 at 0.6693 0.3307 0.3307; neighbours 3 Cd at 3.00 Å, 9 Lu at 3.15–3.39 Å
Ni ×16 at 0.1069 0.8931 0.8931; neighbours 9 Lu at 2.72–3.36 Å
Volume 141.8 Å³ per formula unit, formation energy -1.86 eV per formula unit
Same arrangement of atoms: Ho4IrCd, MgY4Rh, MgSm4Pd, La4PdCd

Crystal structures

Lu2OsCd
Space group Fm-3m (No. 225), 16 atoms in the conventional cell
Cell: a = 6.884 Å
Lu ×8 at 0.2500 0.7500 0.7500
Cd ×4 at 0.0000 0.0000 0.5000
Os ×4 at 0.0000 0.0000 0.0000
Volume 81.6 Å³ per formula unit, formation energy -1.06 eV per formula unit

---

Lu2Pd2Cd
Space group P4/mbm (No. 127), 10 atoms in the conventional cell
Cell: a = 7.555 Å, c = 3.571 Å
Lu ×4 at 0.6687 0.1687 0.5000
Cd ×2 at 0.0000 0.0000 0.0000
Pd ×4 at 0.1307 0.6307 0.0000
Volume 101.9 Å³ per formula unit, formation energy -4.14 eV per formula unit

---

Lu4PtCd
Space group F-43m (No. 216), 96 atoms in the conventional cell
Cell: a = 13.301 Å
Lu ×16 at 0.8537 0.8537 0.3537
Lu ×24 at 0.1891 0.0000 0.0000
Lu ×24 at 0.0635 0.7500 0.2500
Cd ×16 at 0.0813 0.0813 0.5813
Pt ×16 at 0.1440 0.1440 0.1440
Volume 147.1 Å³ per formula unit, formation energy -3.68 eV per formula unit

---

LuRh2Cd
Space group Fm-3m (No. 225), 16 atoms in the conventional cell
Cell: a = 6.471 Å
Lu ×4 at 0.5000 0.0000 0.5000
Cd ×4 at 0.5000 0.0000 0.0000
Rh ×8 at 0.2500 0.2500 0.2500
Volume 67.7 Å³ per formula unit, formation energy -2.59 eV per formula unit

---

CdLu2S4
Space group Fd-3m (No. 227), 56 atoms in the conventional cell, origin choice 2
Cell: a = 11.014 Å
Lu ×16 at 0.5000 0.2500 0.7500
Cd ×8 at 0.3750 0.3750 0.3750
S ×32 at 0.2422 0.2422 0.2422
Volume 167.0 Å³ per formula unit, formation energy -13.51 eV per formula unit

---

CdLu2Se4
Space group Fd-3m (No. 227), 56 atoms in the conventional cell, origin choice 2
Cell: a = 11.483 Å
Lu ×16 at 0.0000 0.7500 0.2500
Cd ×8 at 0.1250 0.1250 0.1250
Se ×32 at 0.2572 0.9928 0.9928
Volume 189.3 Å³ per formula unit, formation energy -12.15 eV per formula unit

---

YLuCd2
Space group Fm-3m (No. 225), 16 atoms in the conventional cell
Cell: a = 7.338 Å
Y ×4 at 0.0000 0.0000 0.0000
Lu ×4 at 0.5000 0.5000 0.5000
Cd ×8 at 0.2500 0.2500 0.2500
Volume 98.8 Å³ per formula unit, formation energy -1.42 eV per formula unit

---

MgCd2
Space group P-3m1 (No. 164), 6 atoms in the conventional cell
Cell: a = 3.150 Å, c = 14.813 Å
Mg ×2 at 0.6667 0.3333 0.0875
Cd ×2 at 0.6667 0.3333 0.4174
Cd ×2 at 0.3333 0.6667 0.2513
Volume 63.6 Å³ per formula unit, formation energy -0.03 eV per formula unit